# Crystal structures (calculated, machine-learned potential, ±0.05 eV/atom)

LiZnH2PO5
Space group Pca2_1 (No. 29), 80 atoms in the conventional cell
Cell: a = 16.485 Å, b = 4.991 Å, c = 9.930 Å
Li ×4 at 0.2503 0.4071 0.8977; neighbours 4 O at 1.91–1.97 Å
Li ×4 at 0.9986 0.0248 0.1738; neighbours 4 O at 1.91–1.97 Å
Zn ×4 at 0.1929 0.0380 0.1507; neighbours 4 O at 1.92–1.97 Å
Zn ×4 at 0.0547 0.3839 0.9187; neighbours 4 O at 1.93–1.97 Å
P ×4 at 0.1564 0.9083 0.8470; neighbours 4 O at 1.53 Å
P ×4 at 0.9066 0.4872 0.7240; neighbours 4 O at 1.53 Å
H ×4 at 0.3117 0.6400 0.1076; neighbours 1 O at 0.97 Å
H ×4 at 0.3739 0.5662 0.9980; neighbours 1 O at 0.97 Å
H ×4 at 0.8758 0.9068 0.0629; neighbours 1 O at 0.97 Å
H ×4 at 0.9393 0.8342 0.9559; neighbours 1 O at 0.97 Å
O ×4 at 0.2037 0.0658 0.9547; neighbours 1 P at 1.54 Å, 1 Li at 1.95 Å, 1 Zn at 1.96 Å
O ×4 at 0.0988 0.8117 0.1899; neighbours 1 P at 1.53 Å, 1 Zn at 1.96 Å, 1 Li at 1.97 Å
O ×4 at 0.1783 0.3886 0.2389; neighbours 1 P at 1.54 Å, 1 Li at 1.97 Å, 1 Zn at 1.97 Å
O ×4 at 0.0717 0.0347 0.8310; neighbours 1 P at 1.54 Å, 1 Li at 1.97 Å, 1 Zn at 1.97 Å
O ×4 at 0.0467 0.3598 0.1142; neighbours 1 P at 1.54 Å, 1 Li at 1.94 Å, 1 Zn at 1.95 Å
O ×4 at 0.1493 0.6124 0.8861; neighbours 1 P at 1.53 Å, 1 Zn at 1.96 Å, 1 Li at 1.96 Å
O ×4 at 0.2981 0.9260 0.2127; neighbours 1 P at 1.53 Å, 1 Zn at 1.92 Å
O ×4 at 0.9526 0.5260 0.8571; neighbours 1 P at 1.54 Å, 1 Zn at 1.93 Å
O ×4 at 0.3231 0.5090 0.0377; neighbours 2 H at 0.97 Å, 1 Li at 1.91 Å
O ×4 at 0.9269 0.9653 0.0252; neighbours 2 H at 0.97 Å, 1 Li at 1.91 Å
Volume 102.1 Å³ per formula unit, formation energy -2.076 eV/atom

LaPd2Bi
Space group Fm-3m (No. 225), 16 atoms in the conventional cell
Cell: a = 7.004 Å
La ×4 at 0.0000 0.5000 0.5000; neighbours 8 Pd at 3.03 Å, 6 Bi at 3.50 Å, 12 La at 4.95 Å
Bi ×4 at 0.5000 0.0000 0.0000; neighbours 8 Pd at 3.03 Å, 6 La at 3.50 Å
Pd ×8 at 0.7500 0.2500 0.7500; neighbours 4 La at 3.03 Å, 4 Bi at 3.03 Å
Volume 85.9 Å³ per formula unit, formation energy -0.781 eV/atom

Cs2LiTaF6
Space group Fmmm (No. 69), 40 atoms in the conventional cell
Cell: a = 8.429 Å, b = 8.728 Å, c = 8.784 Å
Cs ×8 at 0.7500 0.7500 0.2500; neighbours 12 F at 3.04–3.10 Å
Li ×4 at 0.5000 0.5000 0.5000; neighbours 6 F at 2.05–2.33 Å
Ta ×4 at 0.5000 0.5000 0.0000; neighbours 6 F at 2.06–2.17 Å
F ×8 at 0.0000 0.2364 0.0000; neighbours 1 Ta at 2.06 Å, 1 Li at 2.30 Å, 4 Cs at 3.05 Å
F ×8 at 0.0000 0.5000 0.2657; neighbours 1 Ta at 2.06 Å, 1 Li at 2.33 Å, 4 Cs at 3.04 Å
F ×8 at 0.7574 0.5000 0.0000; neighbours 1 Li at 2.05 Å, 1 Ta at 2.17 Å, 4 Cs at 3.10 Å
Volume 161.5 Å³ per formula unit, formation energy -2.931 eV/atom

ZnLaFeVO6
Space group Pc (No. 7), 20 atoms in the conventional cell
Cell: a = 5.321 Å, b = 5.624 Å, c = 9.230 Å, β = 124.79 °
La ×2 at 0.2330 0.8046 0.2475; neighbours 11 O at 2.36–3.32 Å
V ×2 at 0.4879 0.2832 0.4956; neighbours 6 O at 1.71–2.23 Å
Zn ×2 at 0.7343 0.1521 0.2538; neighbours 4 O at 1.96–2.21 Å
Fe ×2 at 0.9875 0.2704 0.0045; neighbours 6 O at 1.89–2.21 Å
O ×2 at 0.3731 0.7715 0.7523; neighbours 1 Zn at 1.96 Å, 1 V at 1.99 Å, 1 Fe at 2.03 Å, 2 La at 2.49–3.32 Å
O ×2 at 0.1553 0.9456 0.9505; neighbours 1 Zn at 1.99 Å, 1 V at 2.03 Å, 1 Fe at 2.21 Å, 2 La at 2.56–2.65 Å
O ×2 at 0.7419 0.9424 0.5481; neighbours 1 Fe at 1.97 Å, 1 Zn at 1.99 Å, 1 V at 2.23 Å, 2 La at 2.60–2.66 Å
O ×2 at 0.6843 0.2394 0.7467; neighbours 1 V at 1.94 Å, 1 Fe at 1.98 Å, 1 Zn at 2.21 Å, 2 La at 2.42–2.93 Å
O ×2 at 0.8343 0.4466 0.5370; neighbours 1 Fe at 1.89 Å, 1 V at 1.89 Å, 1 La at 2.36 Å
O ×2 at 0.2684 0.4747 0.9639; neighbours 1 V at 1.71 Å, 1 Fe at 2.08 Å, 2 La at 2.46–3.30 Å
Volume 113.4 Å³ per formula unit, formation energy -2.466 eV/atom